Crystal structures (computed, ±0.05 eV/atom)

### PbH6CNCl3
Space group P1 (No. 1), 48 atoms in the conventional cell
Cell: a = 7.912 Å, b = 8.031 Å, c = 11.242 Å, α = 89.48 °, β = 88.11 °, γ = 89.15 °
H ×1 at 0.6480 0.8880 0.2447
H ×1 at 0.4580 0.9320 0.3288
H ×1 at 0.5622 0.0930 0.1001
H ×1 at 0.3878 0.1370 0.1775
H ×1 at 0.4132 0.9498 0.1188
H ×1 at 0.0801 0.4128 0.3105
H ×1 at 0.9244 0.5758 0.3173
H ×1 at 0.0512 0.4073 0.0977
H ×1 at 0.9065 0.5601 0.1041
H ×1 at 0.8653 0.3768 0.1648
H ×1 at 0.0481 0.4142 0.8129
H ×1 at 0.8540 0.3841 0.7403
H ×1 at 0.1189 0.6220 0.6636
H ×1 at 0.9389 0.5944 0.5967
H ×1 at 0.0840 0.4419 0.6001
H ×1 at 0.6686 0.0038 0.7593
H ×1 at 0.4830 0.9520 0.8455
H ×1 at 0.4979 0.0209 0.5871
H ×1 at 0.3244 0.9719 0.6669
H ×1 at 0.4791 0.8335 0.6506
H ×1 at 0.8940 0.5782 0.8097
H ×1 at 0.1239 0.6105 0.2441
H ×1 at 0.6162 0.0876 0.3106
H ×1 at 0.5012 0.1528 0.7776
Pb ×1 at 0.0063 0.9975 0.9783
Pb ×1 at 0.4997 0.4912 0.4740
Pb ×1 at 0.9951 0.0011 0.4743
Pb ×1 at 0.4988 0.5097 0.9748
C ×1 at 0.5326 0.0214 0.7690
C ×1 at 0.0269 0.5196 0.2642
C ×1 at 0.9499 0.4734 0.7614
C ×1 at 0.5553 0.9835 0.2695
N ×1 at 0.4536 0.9581 0.6608
N ×1 at 0.9583 0.4623 0.1507
N ×1 at 0.0276 0.5367 0.6483
N ×1 at 0.4745 0.0444 0.1597
Cl ×1 at 0.0443 0.9400 0.7236
Cl ×1 at 0.5370 0.4401 0.2217
Cl ×1 at 0.0115 0.0659 0.2237
Cl ×1 at 0.4409 0.5579 0.7228
Cl ×1 at 0.7561 0.7616 0.0132
Cl ×1 at 0.2444 0.2463 0.5020
Cl ×1 at 0.7429 0.2327 0.9705
Cl ×1 at 0.2496 0.7510 0.4556
Cl ×1 at 0.2478 0.2723 0.9796
Cl ×1 at 0.7468 0.7442 0.4945
Cl ×1 at 0.2594 0.7506 0.0348
Cl ×1 at 0.7327 0.2371 0.5320
Volume 178.5 Å³ per formula unit, formation energy -0.644 eV/atom

### Gd2TeO6
Space group P2_12_12_1 (No. 19), 36 atoms in the conventional cell
Cell: a = 5.307 Å, b = 9.125 Å, c = 9.990 Å
Gd ×4 at 0.9759 0.3961 0.0389
Gd ×4 at 0.9649 0.2825 0.6361
Te ×4 at 0.4589 0.4953 0.8538
O ×4 at 0.7462 0.0861 0.5073
O ×4 at 0.7733 0.3876 0.4316
O ×4 at 0.6859 0.1396 0.1774
O ×4 at 0.8150 0.8613 0.2604
O ×4 at 0.8340 0.5533 0.2067
O ×4 at 0.9240 0.6521 0.4744
Volume 120.9 Å³ per formula unit, formation energy -2.813 eV/atom

### AgIn5Te8
Space group P-42m (No. 111), 14 atoms in the conventional cell
Cell: a = 6.169 Å, c = 12.486 Å
In ×4 at 0.5000 0.0000 0.2557
In ×1 at 0.0000 0.0000 0.0000
Ag ×1 at 0.5000 0.5000 0.5000
Te ×4 at 0.2245 0.7755 0.3885
Te ×4 at 0.7216 0.2784 0.8885
Volume 475.1 Å³ per formula unit, formation energy -0.388 eV/atom